# Relaxed crystal structures (computed, from a machine-learned potential, ±0.7 kcal/mol per atom)

### Na10Y4Ga4Si5S7O48
Space group P1 (No. 1), 234 atoms in the conventional cell
Cell: a = 8.997 Å, b = 15.044 Å, c = 22.265 Å, α = 87.98 °, β = 89.95 °, γ = 89.20 °
Na: neighbours 5 to 9 O at 2.15–3.05 Å
Y: neighbours 6 to 8 O at 2.07–2.89 Å
Ga: neighbours 4 to 6 O at 1.77–2.29 Å
Si: neighbours 4 O at 1.59–1.67 Å
S: neighbours 4 O at 1.43–1.51 Å
O: neighbours 0 to 1 S at 1.43–1.51 Å, 0 to 2 Y at 2.07–2.89 Å, 0 to 3 Na at 2.15–3.05 Å, 0 to 1 Ga at 1.77–2.29 Å, 0 to 1 Si at 1.59–1.67 Å
Volume 1003.9 Å³ per formula unit, formation energy -4389 kcal/mol

### Na14Y4Ga4Si7S5O48
Space group P1 (No. 1), 246 atoms in the conventional cell
Cell: a = 8.985 Å, b = 15.416 Å, c = 21.791 Å, α = 90.45 °, β = 90.18 °, γ = 90.50 °
Na: neighbours 4 to 9 O at 2.17–3.03 Å
Y: neighbours 6 to 8 O at 2.10–2.83 Å
Ga: neighbours 5 to 6 O at 1.80–2.33 Å
Si: neighbours 4 O at 1.59–1.68 Å
S: neighbours 4 O at 1.45–1.50 Å
O: neighbours 0 to 1 Si at 1.59–1.68 Å, 0 to 1 Ga at 1.80–2.33 Å, 0 to 4 Na at 2.17–3.03 Å, 0 to 2 Y at 2.10–2.83 Å, 0 to 1 S at 1.45–1.50 Å
Volume 1006.0 Å³ per formula unit, formation energy -4831 kcal/mol

### Na6Y2Ga2Si3S3O24
Space group P1 (No. 1), 120 atoms in the conventional cell
Cell: a = 8.704 Å, b = 8.970 Å, c = 22.463 Å, α = 87.82 °, β = 86.60 °, γ = 61.55 °
Na: neighbours 5 to 9 O at 2.17–3.04 Å
Y: neighbours 6 to 7 O at 2.10–2.68 Å
Ga: neighbours 4 to 6 O at 1.79–2.26 Å
Si: neighbours 4 O at 1.60–1.69 Å
S: neighbours 4 O at 1.42–1.51 Å
O: neighbours 0 to 1 Si at 1.60–1.69 Å, 0 to 1 Ga at 1.79–2.26 Å, 0 to 3 Na at 2.17–3.04 Å, 0 to 1 S at 1.42–1.51 Å, 0 to 2 Y at 2.10–2.68 Å
Volume 513.0 Å³ per formula unit, formation energy -2312 kcal/mol

### Na2Y4Ga4SiS11O48
Space group P1 (No. 1), 210 atoms in the conventional cell
Cell: a = 8.389 Å, b = 14.208 Å, c = 22.985 Å, α = 89.76 °, β = 89.82 °, γ = 89.97 °
Na: neighbours 6 to 8 O at 2.14–3.04 Å
Y: neighbours 6 to 7 O at 2.04–2.91 Å
Ga: neighbours 6 O at 1.77–2.08 Å
Si: neighbours 4 O at 1.59–1.66 Å
S: neighbours 4 O at 1.44–1.50 Å
O: neighbours 0 to 1 S at 1.44–1.50 Å, 0 to 1 Ga at 1.77–2.08 Å, 0 to 1 Na at 2.14–3.04 Å, 0 to 2 Y at 2.04–2.91 Å, 0 to 1 Si at 1.59–1.66 Å
Volume 913.1 Å³ per formula unit, formation energy -3482 kcal/mol

# Relaxed crystal structures (±3 kJ/mol per atom)

### Na4Zn2Ga2SiS5O24
Space group P1 (No. 1), 114 atoms in the conventional cell
Cell: a = 8.582 Å, b = 8.588 Å, c = 21.579 Å, α = 90.11 °, β = 90.36 °, γ = 119.82 °
Na: neighbours 6 to 8 O at 2.22–3.02 Å
Zn: neighbours 5 to 6 O at 1.88–2.32 Å
Ga: neighbours 6 O at 1.78–2.25 Å
Si: neighbours 4 O at 1.59–1.67 Å
S: neighbours 4 O at 1.44–1.50 Å
O: neighbours 0 to 1 S at 1.44–1.50 Å, 0 to 1 Zn at 1.88–2.32 Å, 0 to 3 Na at 2.22–3.02 Å, 0 to 1 Ga at 1.78–2.25 Å, 0 to 1 Si at 1.59–1.67 Å
Volume 459.9 Å³ per formula unit, formation energy -7181 kJ/mol

### Na10Zn4Ga4Si3S9O48
Space group P1 (No. 1), 234 atoms in the conventional cell
Cell: a = 8.686 Å, b = 14.967 Å, c = 21.931 Å, α = 93.01 °, β = 91.63 °, γ = 91.20 °
Na: neighbours 5 to 9 O at 2.17–3.03 Å
Zn: neighbours 4 to 6 O at 1.83–2.34 Å
Ga: neighbours 4 to 6 O at 1.78–2.25 Å
Si: neighbours 4 O at 1.58–1.68 Å
S: neighbours 4 O at 1.42–1.52 Å
O: neighbours 0 to 1 S at 1.42–1.52 Å, 0 to 3 Na at 2.17–3.03 Å, 0 to 1 Zn at 1.83–2.34 Å, 0 to 1 Si at 1.58–1.68 Å, 0 to 1 Ga at 1.78–2.25 Å
Volume 948.4 Å³ per formula unit, formation energy -15230 kJ/mol

### Na3ZnGaSiS2O12
Space group Cc (No. 9), 240 atoms in the conventional cell
Cell: a = 15.362 Å, b = 8.758 Å, c = 21.604 Å, β = 90.08 °
Na ×4 at 0.0046 0.3808 0.2301; neighbours 7 O at 2.27–3.00 Å
Na ×4 at 0.3167 0.3020 0.2254; neighbours 7 O at 2.27–2.93 Å
Na ×4 at 0.1617 0.8040 0.5924; neighbours 7 O at 2.31–3.01 Å
Na ×4 at 0.4670 0.8130 0.5994; neighbours 7 O at 2.31–2.89 Å
Na ×4 at 0.3468 0.3776 0.9238; neighbours 8 O at 2.38–2.93 Å
Na ×4 at 0.0316 0.3274 0.9146; neighbours 7 O at 2.24–2.81 Å
Na ×4 at 0.4930 0.5063 0.5059; neighbours 6 O at 2.36–2.88 Å
Na ×4 at 0.1606 0.5143 0.8265; neighbours 6 O at 2.23–2.62 Å
Na ×4 at 0.3124 0.9543 0.1604; neighbours 7 O at 2.24–2.86 Å
Zn ×4 at 0.0227 0.9918 0.3558; neighbours 5 O at 1.92–2.27 Å
Zn ×4 at 0.1716 0.4365 0.6829; neighbours 4 O at 1.87–2.17 Å
Zn ×4 at 0.3422 0.0516 0.0165; neighbours 5 O at 1.94–2.18 Å
Ga ×4 at 0.4816 0.4951 0.6552; neighbours 6 O at 1.85–2.16 Å
Ga ×4 at 0.1829 0.5598 0.9816; neighbours 4 O at 1.79–1.93 Å
Ga ×4 at 0.3623 0.0016 0.3244; neighbours 5 O at 1.80–2.08 Å
Si ×4 at 0.0001 0.7116 0.2574; neighbours 4 O at 1.59–1.69 Å
Si ×4 at 0.3030 0.6192 0.5858; neighbours 4 O at 1.61–1.66 Å
Si ×4 at 0.4988 0.1666 0.9283; neighbours 4 O at 1.60–1.67 Å
S ×4 at 0.3574 0.6546 0.2615; neighbours 4 O at 1.45–1.50 Å
S ×4 at 0.1436 0.1267 0.2410; neighbours 4 O at 1.44–1.50 Å
S ×4 at 0.1574 0.1681 0.5849; neighbours 4 O at 1.44–1.48 Å
S ×4 at 0.4962 0.1541 0.5776; neighbours 4 O at 1.46–1.49 Å
S ×4 at 0.3332 0.7308 0.9188; neighbours 4 O at 1.44–1.50 Å
S ×4 at 0.2098 0.1503 0.9018; neighbours 4 O at 1.46–1.49 Å
O ×4 at 0.0079 0.7891 0.3238; neighbours 1 Si at 1.59 Å, 1 Zn at 1.92 Å, 1 Na at 2.24 Å
O ×4 at 0.3988 0.5968 0.3169; neighbours 1 S at 1.45 Å, 1 Zn at 2.27 Å, 1 Na at 2.46 Å
O ×4 at 0.1053 0.0323 0.2882; neighbours 1 S at 1.44 Å, 1 Zn at 1.97 Å
O ×4 at 0.4713 0.6706 0.7018; neighbours 1 Si at 1.64 Å, 1 Ga at 1.85 Å, 2 Na at 2.44–2.54 Å
O ×4 at 0.0941 0.8996 0.6818; neighbours 1 S at 1.50 Å, 1 Ga at 2.00 Å, 2 Na at 2.35–3.00 Å
O ×4 at 0.4193 0.3485 0.7077; neighbours 1 S at 1.50 Å, 1 Ga at 1.96 Å, 1 Na at 2.45 Å
O ×4 at 0.1935 0.2279 0.6430; neighbours 1 S at 1.47 Å, 1 Zn at 2.05 Å, 1 Na at 2.45 Å
O ×4 at 0.0317 0.5625 0.6290; neighbours 1 S at 1.47 Å, 3 Na at 2.28–3.01 Å
O ×4 at 0.2328 0.5873 0.6399; neighbours 1 Si at 1.61 Å, 1 Zn at 1.87 Å, 2 Na at 2.42–2.45 Å
O ×4 at 0.1505 0.7072 0.0393; neighbours 1 S at 1.47 Å, 1 Ga at 1.86 Å
O ×4 at 0.2607 0.4384 0.0192; neighbours 1 Si at 1.66 Å, 1 Ga at 1.79 Å, 1 Na at 2.51 Å
O ×4 at 0.0459 0.3726 0.0212; neighbours 1 S at 1.46 Å, 2 Na at 2.35–2.81 Å
O ×4 at 0.3107 0.8486 0.9626; neighbours 1 S at 1.44 Å, 1 Zn at 2.18 Å
O ×4 at 0.2658 0.1600 0.9565; neighbours 1 S at 1.46 Å, 1 Zn at 1.99 Å, 1 Na at 2.38 Å
O ×4 at 0.4494 0.1529 0.9934; neighbours 1 Si at 1.60 Å, 1 Zn at 1.94 Å, 2 Na at 2.32–2.93 Å
O ×4 at 0.3390 0.2110 0.3550; neighbours 1 S at 1.47 Å, 1 Ga at 1.98 Å, 1 Na at 2.93 Å
O ×4 at 0.4474 0.9264 0.3733; neighbours 1 Si at 1.64 Å, 1 Ga at 1.80 Å, 1 Na at 2.67 Å
O ×4 at 0.2487 0.9585 0.3569; neighbours 1 S at 1.49 Å, 1 Ga at 1.92 Å
O ×4 at 0.4128 0.3509 0.4360; neighbours 1 S at 1.46 Å, 3 Na at 2.38–2.60 Å
O ×4 at 0.0059 0.1526 0.4148; neighbours 1 Si at 1.61 Å, 1 Zn at 1.92 Å, 2 Na at 2.36–2.47 Å
O ×4 at 0.1231 0.9039 0.4193; neighbours 1 S at 1.46 Å, 1 Zn at 2.20 Å, 2 Na at 2.47–2.88 Å
O ×4 at 0.0665 0.1161 0.5928; neighbours 1 S at 1.48 Å, 1 Ga at 2.16 Å, 2 Na at 2.31–2.39 Å
O ×4 at 0.0060 0.8199 0.5906; neighbours 1 S at 1.49 Å, 1 Ga at 2.11 Å, 2 Na at 2.40–2.46 Å
O ×4 at 0.3979 0.5421 0.5956; neighbours 1 Si at 1.62 Å, 1 Ga at 1.86 Å, 2 Na at 2.45–2.60 Å
O ×4 at 0.0837 0.3940 0.7406; neighbours 1 Si at 1.62 Å, 1 Zn at 1.88 Å, 2 Na at 2.33–2.44 Å
O ×4 at 0.1375 0.7105 0.7568; neighbours 1 S at 1.47 Å, 3 Na at 2.27–2.84 Å
O ×4 at 0.2799 0.4365 0.7478; neighbours 1 S at 1.46 Å, 1 Zn at 2.17 Å, 2 Na at 2.41–2.59 Å
O ×4 at 0.2610 0.6149 0.9155; neighbours 1 S at 1.50 Å, 1 Ga at 1.93 Å, 2 Na at 2.47–2.62 Å
O ×4 at 0.2056 0.3041 0.8756; neighbours 1 S at 1.46 Å, 3 Na at 2.23–2.81 Å
O ×4 at 0.0930 0.5717 0.9282; neighbours 1 Si at 1.67 Å, 1 Ga at 1.80 Å, 2 Na at 2.36–2.48 Å
O ×4 at 0.2106 0.9568 0.0632; neighbours 1 S at 1.44 Å, 2 Na at 2.31–2.62 Å
O ×4 at 0.3158 0.1960 0.0864; neighbours 1 Si at 1.63 Å, 1 Zn at 2.01 Å, 3 Na at 2.34–2.65 Å
O ×4 at 0.4027 0.8835 0.0727; neighbours 1 S at 1.48 Å, 1 Zn at 2.12 Å, 2 Na at 2.43–2.89 Å
O ×4 at 0.4158 0.0881 0.2564; neighbours 1 Si at 1.69 Å, 1 Ga at 1.85 Å, 3 Na at 2.34–2.86 Å
O ×4 at 0.3354 0.8179 0.2663; neighbours 1 S at 1.47 Å, 1 Ga at 2.08 Å, 2 Na at 2.61–2.77 Å
O ×4 at 0.2342 0.0872 0.2293; neighbours 1 S at 1.46 Å, 2 Na at 2.24–2.27 Å
Volume 242.2 Å³ per formula unit, formation energy -4043 kJ/mol

### Na7ZnGa3Si3S3O24
Space group P1 (No. 1), 123 atoms in the conventional cell
Cell: a = 8.747 Å, b = 8.800 Å, c = 21.407 Å, α = 89.51 °, β = 87.63 °, γ = 61.86 °
Na: neighbours 6 to 9 O at 2.24–3.03 Å
Zn: neighbours 4 to 5 O at 1.91–2.28 Å
Ga: neighbours 4 to 6 O at 1.77–2.31 Å
Si: neighbours 4 O at 1.59–1.67 Å
S: neighbours 4 O at 1.44–1.51 Å
O: neighbours 0 to 1 S at 1.44–1.51 Å, 0 to 1 Zn at 1.91–2.28 Å, 0 to 4 Na at 2.24–3.03 Å, 0 to 1 Si at 1.59–1.67 Å, 0 to 1 Ga at 1.77–2.31 Å
Volume 483.9 Å³ per formula unit, formation energy -8868 kJ/mol

### Na3GaZr3Si3S3O24
Space group P1 (No. 1), 111 atoms in the conventional cell
Cell: a = 8.818 Å, b = 8.882 Å, c = 22.463 Å, α = 88.84 °, β = 89.42 °, γ = 60.34 °
Na: neighbours 5 to 8 O at 2.23–3.03 Å
Zr: neighbours 6 O at 1.92–2.32 Å
Ga: neighbours 5 O at 1.78–2.30 Å
Si: neighbours 4 O at 1.60–1.65 Å
S: neighbours 4 O at 1.42–1.51 Å
O: neighbours 0 to 1 S at 1.42–1.51 Å, 0 to 1 Ga at 1.78–2.30 Å, 0 to 1 Si at 1.60–1.65 Å, 0 to 2 Na at 2.23–3.03 Å, 0 to 1 Zr at 1.92–2.32 Å
Volume 509.5 Å³ per formula unit, formation energy -9346 kJ/mol

### Na10Ga4Zr4Si7S5O48
Space group P1 (No. 1), 234 atoms in the conventional cell
Cell: a = 8.768 Å, b = 15.368 Å, c = 22.346 Å, α = 90.57 °, β = 90.69 °, γ = 90.45 °
Na: neighbours 5 to 9 O at 2.20–3.05 Å
Zr: neighbours 6 to 7 O at 1.92–2.34 Å
Ga: neighbours 5 to 6 O at 1.80–2.32 Å
Si: neighbours 4 O at 1.59–1.67 Å
S: neighbours 4 O at 1.43–1.50 Å
O: neighbours 0 to 1 S at 1.43–1.50 Å, 0 to 1 Ga at 1.80–2.32 Å, 0 to 3 Na at 2.20–3.05 Å, 0 to 1 Si at 1.59–1.67 Å, 0 to 1 Zr at 1.92–2.34 Å
Volume 1003.6 Å³ per formula unit, formation energy -19138 kJ/mol